# Crystal structures (calculated, ±1.2 kcal/mol per atom)

### TbPd2In
Space group Fm-3m (No. 225), 16 atoms in the conventional cell
Cell: a = 6.697 Å
Tb ×4 at 0.0000 0.0000 0.0000; neighbours 8 Pd at 2.90 Å, 6 In at 3.35 Å, 12 Tb at 4.74 Å
In ×4 at 0.5000 0.5000 0.5000; neighbours 8 Pd at 2.90 Å, 6 Tb at 3.35 Å
Pd ×8 at 0.2500 0.7500 0.7500; neighbours 4 Tb at 2.90 Å, 4 In at 2.90 Å, 6 Pd at 3.35 Å
Volume 75.1 Å³ per formula unit, formation energy -83 kcal/mol
Same arrangement of atoms: GdErIr2, ZrCu2Zn, ErLuRu2

### Li2CuSiO4
Space group Pmn2_1 (No. 31), 16 atoms in the conventional cell
Cell: a = 6.193 Å, b = 5.202 Å, c = 4.922 Å
Li ×4 at 0.7515 0.3302 0.9942; neighbours 4 O at 1.90–1.99 Å
Cu ×2 at 0.0000 0.8139 0.9861; neighbours 4 O at 1.92–2.04 Å
Si ×2 at 0.0000 0.1568 0.5031; neighbours 4 O at 1.63 Å
O ×2 at 0.0000 0.1655 0.8335; neighbours 1 Si at 1.63 Å, 2 Li at 1.93 Å, 1 Cu at 1.98 Å
O ×2 at 0.0000 0.8596 0.3976; neighbours 1 Si at 1.63 Å, 2 Li at 1.90 Å, 1 Cu at 2.04 Å
O ×4 at 0.7163 0.6934 0.8956; neighbours 1 Si at 1.64 Å, 1 Cu at 1.92 Å, 2 Li at 1.96–1.99 Å
Volume 79.3 Å³ per formula unit, formation energy -427 kcal/mol

### PbCe2S4
Space group I-42d (No. 122), 28 atoms in the conventional cell
Cell: a = 8.650 Å, c = 8.629 Å
Ce ×8 at 0.2500 0.6338 0.8750; neighbours 8 S at 2.86–3.11 Å
Pb ×4 at 0.5000 0.5000 0.5000; neighbours 8 S at 2.95–3.12 Å
S ×16 at 0.1729 0.9245 0.6921; neighbours 4 Ce at 2.86–3.11 Å, 2 Pb at 2.95–3.12 Å
Volume 161.4 Å³ per formula unit, formation energy -305 kcal/mol
Same arrangement of atoms: La2EuS4, La2USe4, CaPr2S4, PbNd2S4

### AgBF5
Space group P2/c (No. 13), 14 atoms in the conventional cell
Cell: a = 6.557 Å, b = 4.001 Å, c = 9.312 Å, β = 134.56 °
Ag ×2 at 0.0000 0.8056 0.2500; neighbours 6 F at 2.00–2.33 Å
B ×2 at 0.5000 0.0002 0.7500; neighbours 4 F at 1.39 Å
F ×2 at 0.0000 0.6945 0.7500; neighbours 2 Ag at 2.00 Å
F ×4 at 0.5852 0.7997 0.1766; neighbours 1 B at 1.40 Å, 1 Ag at 2.29 Å
F ×4 at 0.7302 0.8022 0.9065; neighbours 1 B at 1.39 Å, 1 Ag at 2.33 Å
Volume 87.0 Å³ per formula unit, formation energy -364 kcal/mol

### KSi3As3
Space group Pbam (No. 55), 28 atoms in the conventional cell
Cell: a = 9.986 Å, b = 18.960 Å, c = 3.658 Å
K ×4 at 0.3078 0.3048 0.0000; neighbours 7 As at 3.41–3.73 Å, 2 Si at 3.51–3.85 Å, 2 K at 3.66 Å
Si ×4 at 0.4074 0.0368 0.5000; neighbours 1 Si at 2.32 Å, 3 As at 2.37–2.40 Å
Si ×4 at 0.1125 0.0151 0.0000; neighbours 2 Si at 2.32 Å, 2 As at 2.37 Å
Si ×4 at 0.1747 0.1335 0.0000; neighbours 1 Si at 2.33 Å, 3 As at 2.33–2.42 Å, 2 K at 3.51–3.85 Å
As ×4 at 0.1004 0.1992 0.5000; neighbours 2 Si at 2.33 Å, 4 K at 3.41–3.45 Å
As ×4 at 0.2806 0.4584 0.5000; neighbours 3 Si at 2.37–2.40 Å, 2 K at 3.45 Å
As ×4 at 0.4148 0.1163 0.0000; neighbours 3 Si at 2.37–2.42 Å, 1 K at 3.73 Å
Volume 173.1 Å³ per formula unit, formation energy -48 kcal/mol

### Zn2MnN3
Space group Cmc2_1 (No. 36), 24 atoms in the conventional cell
Cell: a = 9.516 Å, b = 5.539 Å, c = 5.182 Å
Mn ×4 at 0.0000 0.1662 0.0400; neighbours 4 N at 1.75–1.85 Å
Zn ×8 at 0.1643 0.3318 0.5287; neighbours 4 N at 2.02–2.06 Å
N ×8 at 0.1520 0.3188 0.1373; neighbours 1 Mn at 1.75 Å, 3 Zn at 2.02–2.03 Å
N ×4 at 0.0000 0.1375 0.6835; neighbours 2 Mn at 1.84 Å, 2 Zn at 2.06 Å
Volume 68.3 Å³ per formula unit, formation energy 0 kcal/mol

* * *

# Crystal structures (±0.7 kcal/mol per atom)

MgV4O4F8
Space group P1 (No. 1), 17 atoms in the conventional cell
Cell: a = 5.086 Å, b = 5.094 Å, c = 9.417 Å, α = 74.42 °, β = 75.49 °, γ = 60.69 °
Mg ×1 at 0.8959 0.9118 0.3050; neighbours 4 F at 1.95–2.15 Å, 2 O at 1.97–2.11 Å
V ×1 at 0.0268 0.9747 0.9958; neighbours 2 O at 1.82–2.03 Å, 4 F at 1.93–2.05 Å
V ×1 at 0.2582 0.2786 0.2553; neighbours 2 O at 1.82–1.86 Å, 4 F at 1.99–2.08 Å
V ×1 at 0.5180 0.4441 0.5200; neighbours 2 O at 1.61–1.89 Å, 4 F at 1.95–2.25 Å
V ×1 at 0.7536 0.6976 0.7631; neighbours 2 O at 1.62–2.20 Å, 4 F at 1.92–1.94 Å
O ×1 at 0.1923 0.6499 0.1402; neighbours 2 V at 1.82 Å, 1 Mg at 2.11 Å
O ×1 at 0.7076 0.1420 0.6319; neighbours 2 V at 1.61–2.20 Å
O ×1 at 0.7815 0.3781 0.8684; neighbours 2 V at 1.62–2.03 Å
O ×1 at 0.5130 0.2455 0.3780; neighbours 2 V at 1.86–1.89 Å, 1 Mg at 1.97 Å
F ×1 at 0.8560 0.5266 0.3839; neighbours 1 Mg at 1.99 Å, 2 V at 2.02–2.07 Å
F ×1 at 0.0050 0.7512 0.8629; neighbours 2 V at 1.92–1.96 Å
F ×1 at 0.6340 0.0248 0.1310; neighbours 2 V at 1.99–2.02 Å, 1 Mg at 2.15 Å
F ×1 at 0.5037 0.7419 0.6256; neighbours 2 V at 1.93–1.99 Å
F ×1 at 0.2351 0.8839 0.3793; neighbours 1 Mg at 1.95 Å, 2 V at 2.08–2.25 Å
F ×1 at 0.3936 0.9737 0.8749; neighbours 2 V at 1.93 Å
F ×1 at 0.0106 0.2147 0.1434; neighbours 2 V at 2.01–2.05 Å, 1 Mg at 2.05 Å
F ×1 at 0.1024 0.5331 0.6127; neighbours 2 V at 1.94 Å
Volume 202.9 Å³ per formula unit, formation energy -1153 kcal/mol

---

RuCl2O
Space group Immm (No. 71), 8 atoms in the conventional cell
Cell: a = 3.512 Å, b = 3.651 Å, c = 11.226 Å
Ru ×2 at 0.5000 0.5000 0.0000; neighbours 2 O at 1.83 Å, 4 Cl at 2.38 Å
Cl ×4 at 0.0000 0.5000 0.8572; neighbours 2 Ru at 2.38 Å
O ×2 at 0.0000 0.5000 0.5000; neighbours 2 Ru at 1.83 Å
Volume 72.0 Å³ per formula unit, formation energy -74 kcal/mol